# Relaxed crystal structure (calculated, ±0.03 eV per atom)

KTiO3
Space group Ama2 (No. 40), 40 atoms in the conventional cell
Cell: a = 9.643 Å, b = 9.914 Å, c = 5.717 Å
K ×4; neighbours 12 O at 2.83–3.14 Å
K ×4; neighbours 12 O at 2.65–3.11 Å
Ti ×8; neighbours 6 O at 1.81–2.06 Å
O ×8; neighbours 2 Ti at 1.81–1.95 Å, 4 K at 2.79–3.06 Å
O ×4; neighbours 2 Ti at 1.88 Å, 4 K at 2.83–2.92 Å
O ×4; neighbours 2 Ti at 2.00 Å, 4 K at 2.66–3.13 Å
O ×4; neighbours 2 Ti at 2.03 Å, 4 K at 2.65–3.14 Å
O ×4; neighbours 2 Ti at 2.06 Å, 4 K at 2.86–3.10 Å
Volume 68.3 Å³ per formula unit, formation energy -12.19 eV per formula unit


# Relaxed crystal structures (±0.05 eV/atom)

### Co3O2F4
Space group C2 (No. 5), 36 atoms in the conventional cell
Cell: a = 6.451 Å, b = 6.452 Å, c = 9.237 Å, β = 90.35 °
Co ×4 at 0.0358 0.9909 0.3267
Co ×2 at 0.5000 0.4867 0.0000
Co ×2 at 0.5000 0.9921 0.5000
Co ×4 at 0.4980 0.0264 0.1744
O ×4 at 0.5049 0.2993 0.1668
O ×4 at 0.6909 0.9962 0.6647
F ×2 at 0.5000 0.3013 0.5000
F ×4 at 0.7181 0.9978 0.3323
F ×4 at 0.6927 0.9986 0.9999
F ×2 at 0.5000 0.6851 0.5000
F ×4 at 0.5069 0.7080 0.1657
Volume 96.1 Å³ per formula unit, formation energy -1.793 eV/atom

### Bi2H18C3N9I9
Space group C2/c (No. 15), 164 atoms in the conventional cell
Cell: a = 11.244 Å, b = 13.036 Å, c = 20.552 Å, β = 90.08 °
Bi ×8 at 0.0004 0.7275 0.8515
H ×8 at 0.9228 0.2928 0.7500
H ×8 at 0.8215 0.3217 0.9047
H ×8 at 0.8206 0.6787 0.0958
H ×8 at 0.8953 0.4354 0.8913
H ×8 at 0.8944 0.5649 0.1089
H ×8 at 0.0776 0.1711 0.9191
H ×8 at 0.0765 0.8290 0.0808
H ×8 at 0.6803 0.6397 0.7500
H ×8 at 0.6054 0.5236 0.7501
C ×8 at 0.0003 0.3086 0.9000
C ×4 at 0.0000 0.1516 0.7500
I ×8 at 0.3133 0.3271 0.7500
I ×4 at 0.0000 0.5350 0.7500
I ×8 at 0.1888 0.6280 0.9298
I ×8 at 0.1876 0.3720 0.0703
I ×8 at 0.0007 0.9190 0.9244
N ×4 at 0.0000 0.2534 0.7500
N ×8 at 0.8977 0.3580 0.8930
N ×8 at 0.8969 0.6423 0.1073
N ×8 at 0.0004 0.2082 0.9103
N ×8 at 0.6027 0.6010 0.7500
Volume 753.1 Å³ per formula unit, formation energy -0.323 eV/atom

### CdCrF6
Space group P-1 (No. 2), 8 atoms in the conventional cell
Cell: a = 5.005 Å, b = 5.103 Å, c = 5.504 Å, α = 90.52 °, β = 116.91 °, γ = 119.12 °
Cr ×1 at 0.0000 0.0000 0.0000
Cd ×1 at 0.0000 0.5000 0.5000
F ×2 at 0.8652 0.7907 0.2268
F ×2 at 0.1477 0.3681 0.2270
F ×2 at 0.5582 0.9233 0.7793
Volume 104.6 Å³ per formula unit, formation energy -2.484 eV/atom